# Crystal structure (calculated, from a machine-learned potential, ±5 kJ/mol per atom)

### TbNi4Si
Space group Cmmm (No. 65), 12 atoms in the conventional cell
Cell: a = 5.047 Å, b = 8.155 Å, c = 3.938 Å
Tb ×2; neighbours 14 Ni at 2.78–3.10 Å, 4 Si at 3.20 Å, 6 Tb at 3.94–4.80 Å
Si ×2; neighbours 8 Ni at 2.36–2.40 Å, 4 Tb at 3.20 Å
Ni ×4; neighbours 2 Si at 2.36 Å, 7 Ni at 2.45–2.93 Å, 3 Tb at 2.78–2.84 Å
Ni ×4; neighbours 2 Si at 2.40 Å, 6 Ni at 2.45–2.52 Å, 4 Tb at 3.10 Å
Volume 81.0 Å³ per formula unit, formation energy -340 kJ/mol

---

# Crystal structures (±0.05 eV per atom)

### Ti4Ni4Si7
Space group I4/mmm (No. 139), 60 atoms in the conventional cell
Cell: a = 12.519 Å, c = 4.928 Å
Ti ×8 at 0.5000 0.3097 0.0000
Ti ×8 at 0.8658 0.1342 0.0000
Si ×4 at 0.0000 0.0000 0.2495
Si ×8 at 0.5000 0.7882 0.5000
Si ×8 at 0.2953 0.7047 0.0000
Si ×8 at 0.5000 0.0932 0.0000
Ni ×16 at 0.3513 0.8513 0.7500
Volume 193.1 Å³ per formula unit, formation energy -10.37 eV per formula unit
Same arrangement of atoms: Hf4Fe4Ge7, Ti4Ni4Ge7, Hf4Ni4Si7, Sc4Co4Ge7

---

### Ti6Ni16Si7
Space group Fm-3m (No. 225), 116 atoms in the conventional cell
Cell: a = 11.139 Å
Ti ×24 at 0.0000 0.7985 0.0000
Si ×4 at 0.0000 0.5000 0.0000
Si ×24 at 0.7500 0.5000 0.2500
Ni ×32 at 0.1662 0.8338 0.8338
Ni ×32 at 0.1177 0.3823 0.8823
Volume 345.5 Å³ per formula unit, formation energy -20.03 eV per formula unit
Same arrangement of atoms: Zr6Ni16Si7, Tm6Cu16Al7, Ti6Co16Ge7, Zr6Cu16Al7

---

### NiTl2Si
Space group Fm-3m (No. 225), 16 atoms in the conventional cell
Cell: a = 6.770 Å
Tl ×8 at 0.2500 0.7500 0.7500
Si ×4 at 0.0000 0.5000 0.5000
Ni ×4 at 0.5000 0.0000 0.0000
Volume 77.6 Å³ per formula unit, formation energy 2.35 eV per formula unit
Same arrangement of atoms: BeRh2Si, MgSm2Ir, Sm2CdIn, Sr2CdIn

---

### TmNi5Si3
Space group Pnma (No. 62), 36 atoms in the conventional cell
Cell: a = 18.531 Å, b = 3.753 Å, c = 6.596 Å
Tm ×4 at 0.8562 0.7500 0.3767
Si ×4 at 0.7615 0.7500 0.8761
Si ×4 at 0.5756 0.7500 0.1528
Si ×4 at 0.5857 0.7500 0.5860
Ni ×4 at 0.6999 0.7500 0.1833
Ni ×4 at 0.5044 0.7500 0.8672
Ni ×4 at 0.9858 0.7500 0.1172
Ni ×4 at 0.7062 0.7500 0.5671
Ni ×4 at 0.8848 0.7500 0.8589
Volume 114.7 Å³ per formula unit, formation energy -6.39 eV per formula unit